## Crystal structures (calculated, from a machine-learned potential, ±0.7 kcal/mol per atom)

### Y2O3
Space group P1 (No. 1), 100 atoms in the conventional cell
Cell: a = 11.457 Å, b = 11.515 Å, c = 11.515 Å, α = 82.11 °, β = 88.19 °, γ = 84.26 °
Y: neighbours 4 to 7 O at 2.09–3.18 Å
O: neighbours 3 to 5 Y at 2.09–3.18 Å
Volume 74.8 Å³ per formula unit, formation energy -434 kcal/mol

### MgZn4Sn4O8
Space group Cm (No. 8), 34 atoms in the conventional cell
Cell: a = 17.577 Å, b = 3.200 Å, c = 9.907 Å, β = 96.00 °
Mg ×2 at 0.7796 0.0000 0.9731; neighbours 4 O at 1.92–1.96 Å
Zn ×2 at 0.6552 0.5000 0.0250; neighbours 4 O at 1.90–2.09 Å
Zn ×2 at 0.4586 0.5000 0.9951; neighbours 4 O at 1.97–2.02 Å
Zn ×2 at 0.3533 0.0000 0.7375; neighbours 4 O at 2.03–2.10 Å
Zn ×2 at 0.3584 0.0000 0.2159; neighbours 4 O at 1.92–2.02 Å
Sn ×2 at 0.5491 0.0000 0.2717; neighbours 3 O at 2.08–2.14 Å
Sn ×2 at 0.7470 0.0000 0.4319; neighbours 2 O at 2.11–2.20 Å
Sn ×2 at 0.4392 0.5000 0.5116; neighbours 2 O at 2.19–2.22 Å
Sn ×2 at 0.5791 0.0000 0.7587; neighbours 3 O at 2.08–2.11 Å
O ×2 at 0.5383 0.5000 0.8698; neighbours 1 Zn at 1.97 Å, 2 Sn at 2.11 Å
O ×2 at 0.3540 0.5000 0.3344; neighbours 2 Zn at 1.99 Å, 2 Sn at 2.19–2.20 Å
O ×2 at 0.8290 0.0000 0.6029; neighbours 2 Zn at 2.10 Å, 2 Sn at 2.11–2.22 Å
O ×2 at 0.5928 0.5000 0.1709; neighbours 1 Zn at 1.90 Å, 2 Sn at 2.08 Å
O ×2 at 0.4537 0.0000 0.1183; neighbours 3 Zn at 2.02 Å, 1 Sn at 2.14 Å
O ×2 at 0.7733 0.5000 0.0784; neighbours 2 Zn at 1.92–2.09 Å, 2 Mg at 1.92 Å
O ×2 at 0.6700 0.0000 0.9106; neighbours 1 Mg at 1.96 Å, 2 Zn at 1.99 Å, 1 Sn at 2.08 Å
O ×2 at 0.3643 0.5000 0.8646; neighbours 1 Mg at 1.93 Å, 3 Zn at 1.99–2.03 Å
Volume 277.1 Å³ per formula unit, formation energy -605 kcal/mol

### WTe4Cl6
Space group C2/c (No. 15), 88 atoms in the conventional cell
Cell: a = 11.795 Å, b = 20.544 Å, c = 11.704 Å, β = 115.93 °
Te ×8 at 0.9699 0.5848 0.3552; neighbours 3 Te at 2.77–2.85 Å
Te ×8 at 0.9286 0.7121 0.0678; neighbours 3 Te at 2.71–3.22 Å
Te ×8 at 0.2064 0.8524 0.4909; neighbours 3 Te at 2.71–3.22 Å
Te ×8 at 0.7830 0.8839 0.7742; neighbours 2 Te at 2.77 Å
W ×8 at 0.7198 0.6143 0.6092; neighbours 6 Cl at 2.28–2.37 Å
Cl ×8 at 0.2616 0.9698 0.9977; neighbours 1 W at 2.34 Å
Cl ×8 at 0.6289 0.9267 0.1997; neighbours 1 W at 2.33 Å
Cl ×8 at 0.9365 0.8439 0.5839; neighbours 1 W at 2.37 Å
Cl ×8 at 0.3640 0.8206 0.0849; neighbours 1 W at 2.28 Å
Cl ×8 at 0.6793 0.7012 0.7182; neighbours 1 W at 2.36 Å
Cl ×8 at 0.4338 0.5541 0.8687; neighbours 1 W at 2.30 Å
Volume 318.8 Å³ per formula unit, formation energy -149 kcal/mol

### Ca2VWO6
Space group P2_1/c (No. 14), 20 atoms in the conventional cell
Cell: a = 5.387 Å, b = 5.517 Å, c = 9.369 Å, β = 124.93 °
Ca ×4 at 0.2387 0.9521 0.2489; neighbours 9 O at 2.34–3.10 Å
V ×2 at 0.0000 0.5000 0.0000; neighbours 6 O at 2.02–2.03 Å
W ×2 at 0.5000 0.0000 0.0000; neighbours 6 O at 1.93 Å
O ×4 at 0.7422 0.7135 0.0440; neighbours 1 W at 1.94 Å, 1 V at 2.03 Å, 3 Ca at 2.37–2.69 Å
O ×4 at 0.1697 0.7993 0.9592; neighbours 1 W at 1.94 Å, 1 V at 2.03 Å, 3 Ca at 2.37–2.66 Å
O ×4 at 0.3370 0.5222 0.2554; neighbours 1 W at 1.93 Å, 1 V at 2.02 Å, 3 Ca at 2.34–3.10 Å
Volume 114.1 Å³ per formula unit, formation energy -659 kcal/mol

### K2CoF4
Space group I4/mmm (No. 139), 14 atoms in the conventional cell
Cell: a = 4.041 Å, c = 12.995 Å
K ×4 at 0.5000 0.5000 0.8546; neighbours 9 F at 2.59–2.86 Å
Co ×2 at 0.0000 0.0000 0.0000; neighbours 6 F at 2.02 Å
F ×4 at 0.0000 0.5000 0.5000; neighbours 2 Co at 2.02 Å, 4 K at 2.77 Å
F ×4 at 0.0000 0.0000 0.8444; neighbours 1 Co at 2.02 Å, 5 K at 2.59–2.86 Å
Volume 106.1 Å³ per formula unit, formation energy -446 kcal/mol

### CF2
Space group P-1 (No. 2), 18 atoms in the conventional cell
Cell: a = 5.956 Å, b = 6.152 Å, c = 6.419 Å, α = 92.61 °, β = 107.67 °, γ = 94.99 °
C ×2 at 0.5503 0.8291 0.7694; neighbours 2 C at 1.33–1.49 Å, 1 F at 1.34 Å
C ×2 at 0.3443 0.7422 0.6306; neighbours 2 F at 1.30 Å, 1 C at 1.33 Å
C ×2 at 0.2496 0.2887 0.1025; neighbours 3 F at 1.33 Å, 1 C at 1.49 Å
F ×2 at 0.6937 0.4958 0.8748; neighbours 1 C at 1.33 Å
F ×2 at 0.7197 0.4667 0.4170; neighbours 1 C at 1.30 Å
F ×2 at 0.8131 0.7763 0.1099; neighbours 1 C at 1.33 Å
F ×2 at 0.9415 0.7546 0.8324; neighbours 1 C at 1.34 Å
F ×2 at 0.5943 0.0466 0.8030; neighbours 1 C at 1.34 Å
F ×2 at 0.1825 0.8613 0.5257; neighbours 1 C at 1.30 Å
Volume 37.1 Å³ per formula unit, formation energy -96 kcal/mol

---

## Crystal structures (±0.07 eV per atom)

### BaMg6Ga
Space group Amm2 (No. 38), 16 atoms in the conventional cell
Cell: a = 4.905 Å, b = 6.150 Å, c = 14.248 Å
Ba ×2 at 0.5000 0.5000 0.7063; neighbours 2 Ga at 3.41 Å, 14 Mg at 3.46–4.13 Å, 2 Ba at 4.90 Å
Mg ×4 at 0.5000 0.7620 0.9365; neighbours 1 Ga at 2.87 Å, 8 Mg at 2.93–3.49 Å, 2 Ba at 3.65–4.11 Å
Mg ×4 at 0.0000 0.2490 0.5723; neighbours 2 Ga at 2.92 Å, 5 Mg at 3.06–3.17 Å, 2 Ba at 3.47 Å
Mg ×2 at 0.0000 0.5000 0.8778; neighbours 8 Mg at 3.05–3.29 Å, 2 Ba at 3.46 Å
Mg ×2 at 0.0000 0.0000 0.7952; neighbours 6 Mg at 3.29–3.49 Å, 4 Ba at 4.13 Å
Ga ×2 at 0.5000 0.0000 0.6032; neighbours 6 Mg at 2.87–2.92 Å, 2 Ba at 3.41 Å
Volume 214.9 Å³ per formula unit, formation energy -0.07 eV per formula unit

---

### Ca3Ga2Ge4O14
Space group C2 (No. 5), 46 atoms in the conventional cell
Cell: a = 13.826 Å, b = 8.136 Å, c = 4.948 Å, β = 91.42 °
Ca ×4 at 0.7136 0.2916 0.4987; neighbours 8 O at 2.32–2.92 Å
Ca ×2 at 0.0000 0.4098 0.5000; neighbours 8 O at 2.33–2.68 Å
Ga ×4 at 0.8857 0.1235 0.0167; neighbours 4 O at 1.83–1.89 Å
Ge ×2 at 0.0000 0.7545 0.0000; neighbours 4 O at 1.73–1.78 Å
Ge ×2 at 0.0000 0.0008 0.5000; neighbours 6 O at 1.85–1.99 Å
Ge ×4 at 0.8314 0.5015 0.0342; neighbours 4 O at 1.71–1.78 Å
O ×4 at 0.0679 0.8482 0.2551; neighbours 2 Ge at 1.73–1.99 Å, 1 Ca at 2.37 Å
O ×4 at 0.3910 0.4667 0.2826; neighbours 1 Ga at 1.83 Å, 1 Ge at 1.85 Å, 1 Ca at 2.32 Å
O ×4 at 0.0351 0.1698 0.2634; neighbours 1 Ga at 1.83 Å, 1 Ge at 1.88 Å, 1 Ca at 2.33 Å
O ×4 at 0.8349 0.4993 0.6899; neighbours 1 Ge at 1.71 Å, 3 Ca at 2.55–2.64 Å
O ×4 at 0.0712 0.6141 0.8133; neighbours 2 Ge at 1.78 Å, 2 Ca at 2.46–2.92 Å
O ×4 at 0.2690 0.5902 0.8183; neighbours 1 Ge at 1.74 Å, 1 Ga at 1.89 Å, 2 Ca at 2.39–2.90 Å
O ×4 at 0.1537 0.3128 0.8005; neighbours 1 Ge at 1.75 Å, 1 Ga at 1.87 Å, 2 Ca at 2.39–2.68 Å
Volume 278.2 Å³ per formula unit, formation energy -57.87 eV per formula unit

---

### ThH2SO6
Space group Pnma (No. 62), 40 atoms in the conventional cell
Cell: a = 11.639 Å, b = 6.036 Å, c = 7.045 Å
Th ×4 at 0.5637 0.2500 0.3508; neighbours 8 O at 2.34–2.47 Å
H ×8 at 0.3390 0.0174 0.3325; neighbours 1 O at 0.97 Å
S ×4 at 0.3612 0.2500 0.9477; neighbours 4 O at 1.46 Å
O ×4 at 0.4752 0.2500 0.0347; neighbours 1 S at 1.46 Å, 1 Th at 2.45 Å
O ×8 at 0.6547 0.9484 0.1706; neighbours 1 S at 1.47 Å, 1 Th at 2.46 Å
O ×4 at 0.7733 0.2500 0.4018; neighbours 1 S at 1.47 Å, 1 Th at 2.47 Å
O ×8 at 0.4116 0.0021 0.3975; neighbours 1 H at 0.97 Å, 2 Th at 2.34 Å
Volume 123.7 Å³ per formula unit, formation energy -22.83 eV per formula unit